## Reactions of AlCl3 with chlorides of the 3d metals (computed, machine-learned potential, ±0.08 eV)

- Co: reaction CoCl2 + 2 AlCl3 → CoAl2Cl8, energy per formula unit of product 0.13 eV
- Ni: reaction NiCl2 + 2 AlCl3 → NiAl2Cl8, energy per formula unit of product 0.21 eV
- Cu: reaction CuCl2 + 2 AlCl3 → CuAl2Cl8, energy per formula unit of product 0.18 eV